Reaction energies between solids at 0 K (calculated)

BaF2 + ZnO -> BaO + ZnF2   2.50 ± 0.08 eV
4 KF + HfI4 -> 4 KI + HfF4   -5.05 ± 0.09 eV
CaTe + SrF2 -> CaF2 + SrTe   -0.26 ± 0.15 eV
3 Rb2Se + 2 LaCl3 -> 6 RbCl + La2Se3   -5.09 ± 0.5 eV
2 LiCl + CaO -> Li2O + CaCl2   0.55 ± 0.1 eV
2 CdSe + ZrCl4 -> 2 CdCl2 + ZrSe2   0.52 ± 0.3 eV
Cs2Se + CaTe -> Cs2Te + CaSe   -0.64 ± 0.15 eV
Y2S3 + 2 NdF3 -> 2 YF3 + Nd2S3   -0.65 ± 0.3 eV